## Crystal structures (calculated, ±0.03 eV per atom)

NiFe2P2O8
Space group P2_1/c (No. 14), 26 atoms in the conventional cell
Cell: a = 5.982 Å, b = 4.682 Å, c = 10.332 Å, β = 90.96 °
Fe ×4 at 0.7371 0.0229 0.2811; neighbours 6 O at 2.03–2.35 Å
Ni ×2 at 0.0000 0.0000 0.0000; neighbours 6 O at 2.07–2.09 Å
P ×4 at 0.7612 0.5750 0.0968; neighbours 4 O at 1.52–1.58 Å
O ×4 at 0.9725 0.7281 0.1588; neighbours 1 P at 1.58 Å, 2 Fe at 2.07–2.35 Å, 1 Ni at 2.09 Å
O ×4 at 0.5688 0.6858 0.1786; neighbours 1 P at 1.53 Å, 2 Fe at 2.03–2.14 Å
O ×4 at 0.7562 0.8055 0.4585; neighbours 1 P at 1.53 Å, 1 Ni at 2.08 Å, 1 Fe at 2.10 Å
O ×4 at 0.7787 0.2492 0.6012; neighbours 1 P at 1.52 Å, 1 Ni at 2.07 Å, 1 Fe at 2.16 Å
Volume 144.7 Å³ per formula unit, formation energy -27.63 eV per formula unit

NiFeP2O8
Space group P1 (No. 1), 36 atoms in the conventional cell
Cell: a = 8.086 Å, b = 8.169 Å, c = 8.372 Å, α = 61.11 °, β = 61.80 °, γ = 62.06 °
Fe ×1 at 0.9994 0.0011 0.9966; neighbours 6 O at 1.96–2.14 Å
Fe ×1 at 0.8524 0.8542 0.8571; neighbours 6 O at 1.85–2.11 Å
Fe ×1 at 0.5009 0.5004 0.5010; neighbours 6 O at 1.97–2.10 Å
Ni ×1 at 0.3626 0.3560 0.3610; neighbours 6 O at 1.82–2.11 Å
Ni ×1 at 0.1470 0.1386 0.1396; neighbours 6 O at 1.84–2.10 Å
Ni ×1 at 0.6387 0.6450 0.6394; neighbours 6 O at 1.84–2.15 Å
P ×1 at 0.7530 0.0428 0.4519; neighbours 4 O at 1.50–1.57 Å
P ×1 at 0.0378 0.4562 0.7479; neighbours 4 O at 1.50–1.55 Å
P ×1 at 0.4507 0.7488 0.0483; neighbours 4 O at 1.48–1.57 Å
P ×1 at 0.5411 0.2546 0.9579; neighbours 4 O at 1.48–1.58 Å
P ×1 at 0.9665 0.5334 0.2488; neighbours 4 O at 1.50–1.56 Å
P ×1 at 0.2521 0.9628 0.5462; neighbours 4 O at 1.48–1.59 Å
O ×1 at 0.8824 0.4944 0.6725; neighbours 1 P at 1.51 Å, 1 Ni at 1.84 Å
O ×1 at 0.4853 0.6922 0.8887; neighbours 1 P at 1.48 Å, 1 Ni at 1.98 Å
O ×1 at 0.6915 0.8819 0.4776; neighbours 1 P at 1.50 Å, 1 Ni at 1.86 Å
O ×1 at 0.9108 0.0696 0.2480; neighbours 1 P at 1.56 Å, 1 Ni at 1.92 Å, 1 Fe at 2.14 Å
O ×1 at 0.8175 0.0055 0.6106; neighbours 1 P at 1.50 Å, 1 Fe at 1.90 Å
O ×1 at 0.5889 0.2488 0.4393; neighbours 1 P at 1.57 Å, 1 Ni at 1.90 Å, 1 Fe at 2.07 Å
O ×1 at 0.0579 0.2464 0.8989; neighbours 1 P at 1.55 Å, 1 Fe at 1.96 Å, 1 Ni at 2.10 Å
O ×1 at 0.2458 0.4518 0.5966; neighbours 1 P at 1.55 Å, 1 Fe at 1.99 Å, 1 Ni at 2.11 Å
O ×1 at 0.3862 0.1836 0.9800; neighbours 1 P at 1.52 Å, 1 Ni at 1.85 Å
O ×1 at 0.4375 0.5838 0.2515; neighbours 1 P at 1.57 Å, 1 Ni at 1.89 Å, 1 Fe at 2.10 Å
O ×1 at 0.7501 0.0976 0.9353; neighbours 1 P at 1.56 Å, 2 Fe at 2.01–2.07 Å
O ×1 at 0.0114 0.3832 0.1670; neighbours 1 P at 1.51 Å, 1 Ni at 1.84 Å
O ×1 at 0.9867 0.6079 0.8299; neighbours 1 P at 1.50 Å, 1 Fe at 1.85 Å
O ×1 at 0.2417 0.9086 0.0733; neighbours 1 P at 1.57 Å, 1 Ni at 1.92 Å, 1 Fe at 2.04 Å
O ×1 at 0.5556 0.4179 0.7517; neighbours 1 P at 1.58 Å, 1 Ni at 1.91 Å, 1 Fe at 2.07 Å
O ×1 at 0.6039 0.8211 0.0236; neighbours 1 P at 1.50 Å, 1 Fe at 1.88 Å
O ×1 at 0.7564 0.5448 0.4006; neighbours 1 P at 1.56 Å, 1 Fe at 1.97 Å, 1 Ni at 2.15 Å
O ×1 at 0.9476 0.7442 0.0953; neighbours 1 P at 1.56 Å, 2 Fe at 2.02–2.11 Å
O ×1 at 0.4179 0.7553 0.5573; neighbours 1 P at 1.59 Å, 1 Ni at 1.88 Å, 1 Fe at 2.09 Å
O ×1 at 0.1846 0.9978 0.3922; neighbours 1 P at 1.48 Å, 1 Ni at 1.95 Å
O ×1 at 0.0989 0.9344 0.7516; neighbours 1 P at 1.55 Å, 2 Fe at 2.05–2.06 Å
O ×1 at 0.3195 0.1201 0.5206; neighbours 1 P at 1.51 Å, 1 Ni at 1.82 Å
O ×1 at 0.5026 0.3190 0.1131; neighbours 1 P at 1.48 Å, 1 Ni at 1.94 Å
O ×1 at 0.1170 0.4962 0.3292; neighbours 1 P at 1.50 Å, 1 Ni at 1.84 Å
Volume 135.2 Å³ per formula unit, formation energy -23.26 eV per formula unit

NiFe2P3O12
Space group R-3c (No. 167), 108 atoms in the conventional cell
Cell: a = 8.470 Å, c = 20.190 Å
Fe ×12 at 0.3333 0.6667 0.8103; neighbours 6 O at 1.89–2.03 Å
Ni ×6 at 0.6667 0.3333 0.3333; neighbours 6 O at 2.09 Å
P ×18 at 0.6667 0.6292 0.0833; neighbours 4 O at 1.51–1.54 Å
O ×36 at 0.3418 0.4752 0.9787; neighbours 1 P at 1.51 Å, 1 Fe at 1.89 Å
O ×36 at 0.8357 0.8199 0.0741; neighbours 1 P at 1.54 Å, 1 Fe at 2.03 Å, 1 Ni at 2.09 Å
Volume 209.1 Å³ per formula unit, formation energy -36.61 eV per formula unit

---

## Crystal structures (±0.03 eV/atom)

NiFe2P2O8
Space group P2_1 (No. 4), 26 atoms in the conventional cell
Cell: a = 5.910 Å, b = 4.754 Å, c = 10.239 Å, β = 91.24 °
Fe ×2 at 0.2630 0.5151 0.9703; neighbours 6 O at 2.02–2.35 Å
Fe ×2 at 0.9962 0.5007 0.2540; neighbours 6 O at 2.09–2.16 Å
Ni ×2 at 0.7414 0.4931 0.5257; neighbours 6 O at 2.01–2.20 Å
P ×2 at 0.7495 0.9302 0.3527; neighbours 4 O at 1.53–1.58 Å
P ×2 at 0.2400 0.0688 0.1556; neighbours 4 O at 1.52–1.57 Å
O ×2 at 0.7668 0.2507 0.3569; neighbours 1 P at 1.53 Å, 1 Ni at 2.09 Å, 1 Fe at 2.10 Å
O ×2 at 0.2229 0.7490 0.1506; neighbours 1 P at 1.52 Å, 2 Fe at 2.09–2.17 Å
O ×2 at 0.5532 0.8107 0.4303; neighbours 1 P at 1.53 Å, 2 Ni at 2.01–2.10 Å
O ×2 at 0.4341 0.1833 0.0743; neighbours 1 P at 1.53 Å, 2 Fe at 2.02–2.14 Å
O ×2 at 0.9618 0.7800 0.4186; neighbours 1 P at 1.58 Å, 2 Ni at 2.09–2.20 Å, 1 Fe at 2.16 Å
O ×2 at 0.0280 0.2172 0.0905; neighbours 1 P at 1.57 Å, 3 Fe at 2.05–2.35 Å
O ×2 at 0.7567 0.6826 0.7042; neighbours 1 P at 1.53 Å, 1 Ni at 2.04 Å, 1 Fe at 2.14 Å
O ×2 at 0.2494 0.3184 0.7877; neighbours 1 P at 1.53 Å, 2 Fe at 2.09–2.13 Å
Volume 143.8 Å³ per formula unit, formation energy -2.111 eV/atom

---

NiFe5P6O24
Space group R3 (No. 146), 108 atoms in the conventional cell
Cell: a = 8.498 Å, c = 19.938 Å
Fe ×3 at 0.3333 0.6667 0.6670; neighbours 6 O at 2.04 Å
Fe ×3 at 0.3333 0.6667 0.3130; neighbours 6 O at 1.89–2.09 Å
Fe ×3 at 0.3333 0.6667 0.1670; neighbours 6 O at 2.04 Å
Fe ×3 at 0.3333 0.6667 0.5214; neighbours 6 O at 1.89–2.08 Å
Fe ×3 at 0.3333 0.6667 0.0207; neighbours 6 O at 1.88–2.09 Å
Ni ×3 at 0.3333 0.6667 0.8102; neighbours 6 O at 1.89–2.03 Å
P ×9 at 0.0007 0.2957 0.2491; neighbours 4 O at 1.50–1.56 Å
P ×9 at 0.3676 0.3325 0.0842; neighbours 4 O at 1.50–1.56 Å
O ×9 at 0.1281 0.4774 0.9784; neighbours 1 P at 1.50 Å, 1 Fe at 1.88 Å
O ×9 at 0.8325 0.3193 0.2617; neighbours 1 P at 1.56 Å, 2 Fe at 2.06–2.08 Å
O ×9 at 0.9911 0.1936 0.1862; neighbours 1 P at 1.51 Å, 1 Ni at 1.89 Å
O ×9 at 0.1658 0.4901 0.2382; neighbours 1 P at 1.56 Å, 2 Fe at 2.04–2.09 Å
O ×9 at 0.4614 0.3214 0.1464; neighbours 1 P at 1.50 Å, 1 Fe at 1.89 Å
O ×9 at 0.1752 0.1652 0.0726; neighbours 1 P at 1.56 Å, 1 Ni at 2.03 Å, 1 Fe at 2.04 Å
O ×9 at 0.3420 0.4992 0.0952; neighbours 1 P at 1.55 Å, 2 Fe at 2.05–2.09 Å
O ×9 at 0.3238 0.4626 0.3550; neighbours 1 P at 1.51 Å, 1 Fe at 1.89 Å
Volume 415.7 Å³ per formula unit, formation energy -2.097 eV/atom

---

NiFePO5
Space group Pnma (No. 62), 32 atoms in the conventional cell
Cell: a = 7.169 Å, b = 6.375 Å, c = 7.429 Å
Fe ×4 at 0.1445 0.7500 0.2901; neighbours 6 O at 1.88–2.36 Å
Ni ×4 at 0.5000 0.0000 0.5000; neighbours 6 O at 2.02–2.12 Å
P ×4 at 0.1294 0.2500 0.3579; neighbours 4 O at 1.51–1.55 Å
O ×8 at 0.1335 0.0566 0.2352; neighbours 1 P at 1.53 Å, 1 Fe at 2.00 Å, 1 Ni at 2.02 Å
O ×4 at 0.8986 0.7500 0.1466; neighbours 2 Fe at 1.88–2.06 Å, 2 Ni at 2.06 Å
O ×4 at 0.3072 0.2500 0.4756; neighbours 1 P at 1.55 Å, 2 Ni at 2.12 Å, 1 Fe at 2.36 Å
O ×4 at 0.9562 0.2500 0.4737; neighbours 1 P at 1.51 Å, 1 Fe at 1.90 Å
Volume 84.9 Å³ per formula unit, formation energy -2.035 eV/atom

---

Ni3FeP4O16
Space group P1 (No. 1), 24 atoms in the conventional cell
Cell: a = 4.633 Å, b = 5.627 Å, c = 9.485 Å, α = 89.56 °, β = 89.61 °, γ = 89.97 °
Fe ×1 at 0.9348 0.0002 0.2728; neighbours 6 O at 1.91–2.10 Å
Ni ×1 at 0.0683 0.5004 0.7283; neighbours 6 O at 1.84–2.18 Å
Ni ×1 at 0.4277 0.5005 0.2237; neighbours 6 O at 1.83–2.13 Å
Ni ×1 at 0.5671 0.0001 0.7748; neighbours 6 O at 1.83–2.16 Å
P ×1 at 0.1194 0.9903 0.5947; neighbours 4 O at 1.51–1.57 Å
P ×1 at 0.3853 0.0019 0.0829; neighbours 4 O at 1.50–1.57 Å
P ×1 at 0.6113 0.5100 0.9103; neighbours 4 O at 1.52–1.56 Å
P ×1 at 0.8841 0.4985 0.4105; neighbours 4 O at 1.52–1.56 Å
O ×1 at 0.1730 0.9980 0.4379; neighbours 1 P at 1.51 Å, 1 Fe at 1.92 Å
O ×1 at 0.2731 0.7705 0.6636; neighbours 1 P at 1.57 Å, 2 Ni at 1.89–2.16 Å
O ×1 at 0.2813 0.1960 0.6704; neighbours 1 P at 1.56 Å, 2 Ni at 1.99–2.05 Å
O ×1 at 0.2106 0.4982 0.3856; neighbours 1 P at 1.53 Å, 1 Ni at 1.83 Å
O ×1 at 0.2861 0.5035 0.8901; neighbours 1 P at 1.52 Å, 1 Ni at 1.84 Å
O ×1 at 0.2303 0.7894 0.1600; neighbours 1 P at 1.57 Å, 1 Ni at 1.96 Å, 1 Fe at 2.10 Å
O ×1 at 0.2296 0.2118 0.1598; neighbours 1 P at 1.57 Å, 1 Ni at 1.97 Å, 1 Fe at 2.10 Å
O ×1 at 0.3162 0.0036 0.9266; neighbours 1 P at 1.52 Å, 1 Ni at 1.84 Å
O ×1 at 0.6689 0.5004 0.0683; neighbours 1 P at 1.52 Å, 1 Ni at 1.84 Å
O ×1 at 0.7758 0.3054 0.8338; neighbours 1 P at 1.56 Å, 2 Ni at 2.00–2.05 Å
O ×1 at 0.7669 0.7286 0.8415; neighbours 1 P at 1.56 Å, 2 Ni at 1.89–2.18 Å
O ×1 at 0.7044 0.0018 0.1067; neighbours 1 P at 1.50 Å, 1 Fe at 1.91 Å
O ×1 at 0.7936 0.9962 0.6161; neighbours 1 P at 1.52 Å, 1 Ni at 1.83 Å
O ×1 at 0.7286 0.2891 0.3365; neighbours 1 P at 1.56 Å, 1 Fe at 1.98 Å, 1 Ni at 2.12 Å
O ×1 at 0.7292 0.7101 0.3366; neighbours 1 P at 1.55 Å, 1 Fe at 1.98 Å, 1 Ni at 2.13 Å
O ×1 at 0.8345 0.4958 0.5688; neighbours 1 P at 1.52 Å, 1 Ni at 1.87 Å
Volume 247.2 Å³ per formula unit, formation energy -1.879 eV/atom